Crystal structures (computed, machine-learned potential, ±3 kJ/mol per atom)

### Na9Ca2Nb10Si9P9O72
Space group P1 (No. 1), 111 atoms in the conventional cell
Cell: a = 8.815 Å, b = 8.816 Å, c = 22.044 Å, α = 89.78 °, β = 89.71 °, γ = 60.15 °
Na: neighbours 6 to 8 O at 2.21–3.04 Å
Ca: neighbours 6 O at 2.20–2.43 Å
Nb: neighbours 6 O at 1.86–2.10 Å
Si: neighbours 4 O at 1.55–1.69 Å
P: neighbours 4 O at 1.48–1.56 Å
O: neighbours 0 to 1 P at 1.48–1.56 Å, 0 to 1 Nb at 1.86–2.10 Å, 0 to 1 Si at 1.55–1.69 Å, 0 to 3 Na at 2.21–3.04 Å, 0 to 1 Ca at 2.20–2.43 Å
Volume 1485.8 Å³ per formula unit, formation energy -30215 kJ/mol

### Na3Ca2Nb10Si3P15O72
Space group P1 (No. 1), 105 atoms in the conventional cell
Cell: a = 8.696 Å, b = 8.696 Å, c = 22.327 Å, α = 90.01 °, β = 90.08 °, γ = 119.99 °
Na: neighbours 6 O at 2.34–2.63 Å
Ca: neighbours 6 O at 2.22–2.31 Å
Nb: neighbours 6 O at 1.86–2.09 Å
Si: neighbours 4 O at 1.60–1.64 Å
P: neighbours 4 O at 1.47–1.59 Å
O: neighbours 0 to 1 P at 1.47–1.59 Å, 0 to 1 Nb at 1.86–2.09 Å, 0 to 1 Si at 1.60–1.64 Å, 0 to 1 Ca at 2.22–2.31 Å, 0 to 1 Na at 2.34–2.63 Å
Volume 1462.5 Å³ per formula unit, formation energy -27813 kJ/mol

### Na6Ca2Nb4Si3P6O36
Space group Cc (No. 9), 228 atoms in the conventional cell
Cell: a = 15.383 Å, b = 8.804 Å, c = 22.228 Å, β = 90.00 °
Na ×4; neighbours 7 O at 2.27–3.02 Å
Na ×4; neighbours 7 O at 2.24–2.84 Å
Na ×4; neighbours 7 O at 2.23–2.62 Å
Na ×4; neighbours 6 O at 2.36–2.62 Å
Na ×4; neighbours 6 O at 2.41–2.62 Å
Na ×4; neighbours 5 O at 2.26–2.66 Å
Ca ×4; neighbours 6 O at 2.15–2.33 Å
Ca ×4; neighbours 6 O at 2.17–2.41 Å
Nb ×4; neighbours 6 O at 1.90–2.07 Å
Nb ×4; neighbours 6 O at 1.85–2.18 Å
Nb ×4; neighbours 6 O at 1.87–2.00 Å
Nb ×4; neighbours 6 O at 1.87–2.07 Å
Si ×4; neighbours 4 O at 1.56–1.66 Å
Si ×4; neighbours 4 O at 1.56–1.70 Å
Si ×4; neighbours 4 O at 1.57–1.69 Å
P ×4; neighbours 4 O at 1.48–1.58 Å
P ×4; neighbours 4 O at 1.48–1.58 Å
P ×4; neighbours 4 O at 1.49–1.59 Å
P ×4; neighbours 4 O at 1.49–1.57 Å
P ×4; neighbours 4 O at 1.50–1.58 Å
P ×4; neighbours 4 O at 1.49–1.59 Å
O ×4; neighbours 1 P at 1.48 Å, 1 Ca at 2.15 Å
O ×4; neighbours 1 P at 1.48 Å, 1 Ca at 2.19 Å
O ×4; neighbours 1 P at 1.49 Å, 1 Ca at 2.25 Å, 1 Na at 2.37 Å
O ×4; neighbours 1 P at 1.57 Å, 1 Nb at 2.07 Å, 1 Na at 2.58 Å
O ×4; neighbours 1 P at 1.58 Å, 1 Nb at 1.94 Å
O ×4; neighbours 1 P at 1.58 Å, 1 Nb at 2.03 Å, 1 Na at 2.64 Å
O ×4; neighbours 1 Si at 1.56 Å, 1 Ca at 2.17 Å, 1 Na at 2.26 Å
O ×4; neighbours 1 Si at 1.56 Å, 1 Ca at 2.21 Å, 1 Na at 2.24 Å
O ×4; neighbours 1 P at 1.49 Å, 1 Na at 2.27 Å, 1 Ca at 2.28 Å
O ×4; neighbours 1 P at 1.57 Å, 1 Nb at 1.98 Å
O ×4; neighbours 1 Si at 1.70 Å, 1 Nb at 1.85 Å
O ×4; neighbours 1 Si at 1.65 Å, 1 Nb at 1.96 Å, 1 Na at 2.50 Å
O ×4; neighbours 1 Si at 1.61 Å, 1 Nb at 1.87 Å
O ×4; neighbours 1 P at 1.51 Å, 1 Nb at 2.00 Å
O ×4; neighbours 1 P at 1.53 Å, 1 Nb at 1.99 Å, 1 Na at 2.62 Å
O ×4; neighbours 1 P at 1.59 Å, 1 Nb at 1.99 Å, 1 Na at 2.84 Å
O ×4; neighbours 1 P at 1.58 Å, 1 Nb at 1.94 Å
O ×4; neighbours 1 Si at 1.69 Å, 1 Nb at 1.87 Å, 1 Na at 3.02 Å
O ×4; neighbours 1 P at 1.49 Å, 1 Ca at 2.30 Å, 1 Na at 2.36 Å
O ×4; neighbours 1 P at 1.50 Å, 1 Ca at 2.32 Å, 2 Na at 2.49–2.57 Å
O ×4; neighbours 1 Si at 1.57 Å, 2 Na at 2.23–2.41 Å, 1 Ca at 2.33 Å
O ×4; neighbours 1 Si at 1.66 Å, 1 Nb at 1.90 Å, 1 Na at 2.62 Å
O ×4; neighbours 1 Si at 1.65 Å, 1 Nb at 1.91 Å, 1 Na at 2.41 Å
O ×4; neighbours 1 P at 1.54 Å, 1 Nb at 2.06 Å, 1 Na at 2.59 Å
O ×4; neighbours 1 P at 1.50 Å, 1 Ca at 2.27 Å, 2 Na at 2.43 Å
O ×4; neighbours 1 P at 1.51 Å, 1 Ca at 2.41 Å, 3 Na at 2.42–2.58 Å
O ×4; neighbours 1 P at 1.50 Å, 1 Ca at 2.28 Å, 2 Na at 2.33–2.41 Å
O ×4; neighbours 1 Si at 1.63 Å, 1 Nb at 1.94 Å, 1 Na at 2.45 Å
O ×4; neighbours 1 P at 1.55 Å, 1 Nb at 2.11 Å, 2 Na at 2.42–2.44 Å
O ×4; neighbours 1 P at 1.54 Å, 1 Nb at 2.18 Å, 2 Na at 2.39–2.62 Å
O ×4; neighbours 1 P at 1.54 Å, 1 Nb at 1.97 Å
O ×4; neighbours 1 Si at 1.63 Å, 1 Nb at 1.95 Å, 1 Na at 2.66 Å
O ×4; neighbours 1 Si at 1.65 Å, 1 Nb at 1.89 Å, 1 Na at 2.53 Å
O ×4; neighbours 1 P at 1.57 Å, 1 Nb at 2.07 Å, 2 Na at 2.29–2.49 Å
O ×4; neighbours 1 P at 1.58 Å, 1 Nb at 2.02 Å, 2 Na at 2.46–2.55 Å
O ×4; neighbours 1 P at 1.59 Å, 1 Nb at 2.01 Å, 2 Na at 2.45–2.50 Å
Volume 752.6 Å³ per formula unit, formation energy -15251 kJ/mol

### Na7Ca2Nb2Si3P3O24
Space group P1 (No. 1), 123 atoms in the conventional cell
Cell: a = 9.007 Å, b = 9.052 Å, c = 22.151 Å, α = 89.39 °, β = 89.17 °, γ = 60.18 °
Na: neighbours 6 to 8 O at 2.18–3.04 Å
Ca: neighbours 6 to 7 O at 2.14–2.66 Å
Nb: neighbours 6 O at 1.85–2.13 Å
Si: neighbours 4 O at 1.56–1.71 Å
P: neighbours 4 O at 1.48–1.59 Å
O: neighbours 0 to 1 Si at 1.56–1.71 Å, 0 to 1 Nb at 1.85–2.13 Å, 0 to 3 Na at 2.18–3.04 Å, 0 to 1 P at 1.48–1.59 Å, 0 to 2 Ca at 2.14–2.66 Å
Volume 522.2 Å³ per formula unit, formation energy -11008 kJ/mol

### Na9Ca2Nb4Si6P3O36
Space group P1 (No. 1), 120 atoms in the conventional cell
Cell: a = 8.937 Å, b = 12.860 Å, c = 15.471 Å, α = 114.37 °, β = 106.00 °, γ = 90.49 °
Na: neighbours 5 to 8 O at 2.21–3.04 Å
Ca: neighbours 6 to 7 O at 2.18–3.15 Å
Nb: neighbours 6 O at 1.83–2.19 Å
Si: neighbours 4 O at 1.56–1.70 Å
P: neighbours 4 O at 1.48–1.60 Å
O: neighbours 0 to 1 Si at 1.56–1.70 Å, 0 to 1 Nb at 1.83–2.19 Å, 0 to 4 Na at 2.21–3.04 Å, 0 to 1 Ca at 2.18–3.15 Å, 0 to 1 P at 1.48–1.60 Å
Volume 770.8 Å³ per formula unit, formation energy -16219 kJ/mol

### Na15Ca4Nb8Si9P9O72
Space group P1 (No. 1), 117 atoms in the conventional cell
Cell: a = 8.879 Å, b = 8.922 Å, c = 22.102 Å, α = 89.70 °, β = 89.80 °, γ = 60.43 °
Na: neighbours 5 to 8 O at 2.20–2.98 Å
Ca: neighbours 6 O at 2.14–2.43 Å
Nb: neighbours 6 O at 1.87–2.16 Å
Si: neighbours 4 O at 1.55–1.70 Å
P: neighbours 4 O at 1.48–1.59 Å
O: neighbours 0 to 1 P at 1.48–1.59 Å, 0 to 1 Ca at 2.14–2.43 Å, 0 to 3 Na at 2.20–2.98 Å, 0 to 1 Nb at 1.87–2.16 Å, 0 to 1 Si at 1.55–1.70 Å
Volume 1522.8 Å³ per formula unit, formation energy -31564 kJ/mol

### Na6CaNb5Si6P3O36
Space group Cc (No. 9), 228 atoms in the conventional cell
Cell: a = 15.414 Å, b = 8.831 Å, c = 22.182 Å, β = 90.07 °
Na ×4; neighbours 8 O at 2.21–3.02 Å
Na ×4; neighbours 8 O at 2.33–3.00 Å
Na ×4; neighbours 8 O at 2.43–2.72 Å
Na ×4; neighbours 6 O at 2.42–2.75 Å
Na ×4; neighbours 6 O at 2.27–2.66 Å
Na ×4; neighbours 7 O at 2.40–2.96 Å
Ca ×4; neighbours 6 O at 2.19–2.50 Å
Nb ×4; neighbours 6 O at 1.89–2.03 Å
Nb ×4; neighbours 6 O at 1.92–2.04 Å
Nb ×4; neighbours 6 O at 1.90–2.09 Å
Nb ×4; neighbours 6 O at 1.91–2.00 Å
Nb ×4; neighbours 6 O at 1.89–2.12 Å
Si ×4; neighbours 4 O at 1.57–1.65 Å
Si ×4; neighbours 4 O at 1.58–1.64 Å
Si ×4; neighbours 4 O at 1.56–1.67 Å
Si ×4; neighbours 4 O at 1.60–1.64 Å
Si ×4; neighbours 4 O at 1.59–1.65 Å
Si ×4; neighbours 4 O at 1.60–1.67 Å
P ×4; neighbours 4 O at 1.50–1.56 Å
P ×4; neighbours 4 O at 1.51–1.55 Å
P ×4; neighbours 4 O at 1.50–1.56 Å
O ×4; neighbours 1 P at 1.52 Å, 1 Nb at 2.03 Å, 1 Na at 2.96 Å
O ×4; neighbours 1 P at 1.52 Å, 1 Nb at 1.99 Å
O ×4; neighbours 1 Si at 1.63 Å, 1 Nb at 1.89 Å, 1 Na at 2.99 Å
O ×4; neighbours 1 Si at 1.65 Å, 1 Nb at 1.95 Å, 2 Na at 2.49–3.02 Å
O ×4; neighbours 1 P at 1.55 Å, 1 Nb at 2.01 Å
O ×4; neighbours 1 P at 1.56 Å, 1 Nb at 1.99 Å, 1 Na at 3.00 Å
O ×4; neighbours 1 P at 1.50 Å, 1 Ca at 2.24 Å, 1 Na at 2.45 Å
O ×4; neighbours 1 Si at 1.58 Å, 1 Ca at 2.23 Å, 2 Na at 2.33–2.46 Å
O ×4; neighbours 1 Si at 1.56 Å, 1 Ca at 2.19 Å, 1 Na at 2.21 Å
O ×4; neighbours 1 Si at 1.64 Å, 1 Nb at 1.90 Å
O ×4; neighbours 1 Si at 1.64 Å, 1 Nb at 1.93 Å
O ×4; neighbours 1 P at 1.53 Å, 1 Nb at 2.09 Å, 1 Na at 2.72 Å
O ×4; neighbours 1 Si at 1.60 Å, 1 Nb at 1.91 Å
O ×4; neighbours 1 Si at 1.61 Å, 1 Nb at 1.93 Å, 1 Na at 2.67 Å
O ×4; neighbours 1 Si at 1.60 Å, 1 Nb at 1.91 Å
O ×4; neighbours 1 Si at 1.67 Å, 1 Nb at 1.90 Å, 1 Na at 2.74 Å
O ×4; neighbours 1 Si at 1.65 Å, 1 Nb at 1.89 Å
O ×4; neighbours 1 Si at 1.64 Å, 1 Nb at 1.91 Å, 1 Na at 2.58 Å
O ×4; neighbours 1 Si at 1.62 Å, 1 Nb at 1.97 Å, 1 Na at 2.47 Å
O ×4; neighbours 1 Si at 1.63 Å, 1 Nb at 1.90 Å, 1 Na at 2.75 Å
O ×4; neighbours 1 Si at 1.63 Å, 1 Nb at 1.95 Å, 1 Na at 2.52 Å
O ×4; neighbours 1 P at 1.56 Å, 1 Nb at 2.04 Å, 2 Na at 2.50–2.60 Å
O ×4; neighbours 1 Si at 1.64 Å, 1 Nb at 1.92 Å, 1 Na at 2.42 Å
O ×4; neighbours 1 Si at 1.67 Å, 1 Nb at 1.92 Å, 2 Na at 2.56–2.58 Å
O ×4; neighbours 1 Si at 1.57 Å, 1 Ca at 2.27 Å, 2 Na at 2.27–2.40 Å
O ×4; neighbours 1 P at 1.51 Å, 3 Na at 2.35–2.64 Å, 1 Ca at 2.50 Å
O ×4; neighbours 1 P at 1.50 Å, 2 Na at 2.31–2.42 Å, 1 Ca at 2.38 Å
O ×4; neighbours 1 Si at 1.61 Å, 1 Nb at 1.94 Å, 1 Na at 2.47 Å
O ×4; neighbours 1 Si at 1.59 Å, 1 Nb at 2.01 Å, 1 Na at 2.36 Å
O ×4; neighbours 1 Si at 1.60 Å, 1 Nb at 1.98 Å, 1 Na at 2.66 Å
O ×4; neighbours 1 Si at 1.63 Å, 1 Nb at 1.97 Å, 2 Na at 2.43–2.78 Å
O ×4; neighbours 1 Si at 1.64 Å, 1 Nb at 1.96 Å, 2 Na at 2.50–2.71 Å
O ×4; neighbours 1 P at 1.52 Å, 1 Nb at 2.00 Å, 1 Na at 2.48 Å
O ×4; neighbours 1 P at 1.55 Å, 1 Nb at 2.12 Å, 2 Na at 2.40–2.50 Å
O ×4; neighbours 1 P at 1.55 Å, 1 Nb at 2.11 Å, 2 Na at 2.42–2.45 Å
O ×4; neighbours 1 Si at 1.65 Å, 1 Nb at 2.00 Å, 3 Na at 2.38–2.96 Å
Volume 754.9 Å³ per formula unit, formation energy -15603 kJ/mol

### RbNaCa2Nb4O13
Space group C2/m (No. 12), 42 atoms in the conventional cell
Cell: a = 5.537 Å, b = 5.526 Å, c = 18.786 Å, β = 90.51 °
Rb ×2; neighbours 8 O at 3.11–3.16 Å
Na ×2; neighbours 12 O at 2.74–2.86 Å
Ca ×4; neighbours 12 O at 2.46–3.06 Å
Nb ×4; neighbours 6 O at 1.76–2.28 Å
Nb ×4; neighbours 6 O at 1.89–2.03 Å
O ×8; neighbours 2 Nb at 1.98–2.02 Å, 2 Ca at 2.46–2.56 Å
O ×8; neighbours 2 Nb at 1.89–2.03 Å, 2 Na at 2.74–2.86 Å, 2 Ca at 2.78–3.06 Å
O ×4; neighbours 2 Nb at 1.91–2.28 Å, 4 Ca at 2.58–2.98 Å
O ×4; neighbours 1 Nb at 1.76 Å, 4 Rb at 3.11–3.16 Å
O ×2; neighbours 2 Nb at 1.99 Å, 4 Na at 2.76 Å
Volume 287.4 Å³ per formula unit, formation energy -5954 kJ/mol